Relaxed crystal structures (computed, ±5 kJ/mol per atom)

Bi6Mo2O15
Space group P2_1/c (No. 14), 92 atoms in the conventional cell
Cell: a = 8.668 Å, b = 5.613 Å, c = 28.865 Å, β = 97.71 °
Bi ×4 at 0.5766 0.7689 0.6091; neighbours 7 O at 2.20–2.90 Å
Bi ×4 at 0.2297 0.7362 0.6667; neighbours 7 O at 2.13–2.86 Å
Bi ×4 at 0.8110 0.7451 0.7414; neighbours 5 O at 2.07–2.67 Å
Bi ×4 at 0.4630 0.6876 0.7981; neighbours 5 O at 2.12–2.86 Å
Bi ×4 at 0.7107 0.7686 0.9218; neighbours 8 O at 2.19–2.85 Å
Bi ×4 at 0.3661 0.7466 0.9852; neighbours 7 O at 2.19–2.78 Å
Mo ×4 at 0.9643 0.7583 0.5504; neighbours 4 O at 1.76–1.79 Å
Mo ×4 at 0.0887 0.7302 0.8560; neighbours 6 O at 1.76–2.69 Å
O ×4 at 0.3453 0.0210 0.7270; neighbours 4 Bi at 2.12–2.86 Å
O ×4 at 0.3026 0.5378 0.7288; neighbours 3 Bi at 2.13–2.43 Å
O ×4 at 0.4160 0.0286 0.6338; neighbours 4 Bi at 2.20–2.57 Å
O ×4 at 0.3884 0.5386 0.6308; neighbours 3 Bi at 2.14–2.24 Å
O ×4 at 0.4742 0.9700 0.5443; neighbours 4 Bi at 2.20–2.60 Å
O ×4 at 0.4555 0.4646 0.5417; neighbours 4 Bi at 2.19–2.69 Å
O ×4 at 0.8453 0.5553 0.5755; neighbours 2 Mo at 1.76–2.69 Å, 1 Bi at 2.90 Å
O ×4 at 0.8460 0.8969 0.5035; neighbours 1 Mo at 1.76 Å, 2 Bi at 2.66–2.74 Å
O ×4 at 0.1299 0.6069 0.5351; neighbours 1 Mo at 1.77 Å, 2 Bi at 2.57–2.78 Å
O ×4 at 0.0339 0.9745 0.5937; neighbours 2 Mo at 1.79–2.39 Å, 2 Bi at 2.85 Å
O ×4 at 0.9063 0.8862 0.8620; neighbours 1 Mo at 1.84 Å, 2 Bi at 2.38–2.66 Å
O ×4 at 0.0343 0.5012 0.8152; neighbours 1 Mo at 1.76 Å, 2 Bi at 2.67–2.84 Å
O ×4 at 0.1774 0.9326 0.8208; neighbours 1 Mo at 1.77 Å, 1 Bi at 2.52 Å
O ×4 at 0.2547 0.6249 0.8948; neighbours 1 Mo at 1.80 Å, 2 Bi at 2.49–2.74 Å
O ×4 at 0.6313 0.8383 0.6900; neighbours 3 Bi at 2.07–2.35 Å
Volume 347.9 Å³ per formula unit, formation energy -3392 kJ/mol

---

Cu2V2O7
Space group C2/c (No. 15), 44 atoms in the conventional cell
Cell: a = 7.473 Å, b = 10.314 Å, c = 6.908 Å, β = 110.99 °
V ×8 at 0.7083 0.7467 0.7004; neighbours 5 O at 1.66–1.99 Å
Cu ×8 at 0.7772 0.0143 0.4551; neighbours 4 O at 1.89–1.95 Å
O ×8 at 0.8788 0.8256 0.8855; neighbours 1 V at 1.66 Å, 1 Cu at 1.95 Å
O ×8 at 0.6750 0.8495 0.4750; neighbours 2 V at 1.83–1.99 Å, 1 Cu at 1.89 Å
O ×8 at 0.7071 0.4203 0.2807; neighbours 1 V at 1.81 Å, 2 Cu at 1.91–1.93 Å
O ×4 at 0.5000 0.8027 0.7500; neighbours 2 V at 1.80 Å
Volume 124.3 Å³ per formula unit, formation energy -1837 kJ/mol

---

ErCo4Ge2
Space group P4_2/mnm (No. 136), 14 atoms in the conventional cell
Cell: a = 7.192 Å, c = 3.706 Å
Er ×2 at 0.0000 0.0000 0.0000; neighbours 6 Ge at 2.83–2.92 Å, 12 Co at 3.19 Å, 2 Er at 3.71 Å
Co ×8 at 0.5822 0.1482 0.0000; neighbours 3 Ge at 2.38 Å, 6 Co at 2.44–2.74 Å, 3 Er at 3.19 Å
Ge ×4 at 0.2787 0.2787 0.0000; neighbours 6 Co at 2.38 Å, 3 Er at 2.83–2.92 Å
Volume 95.8 Å³ per formula unit, formation energy -287 kJ/mol
Same arrangement of atoms: YNi4P2, TmFe4Si2, TmCo4Ge2, BaPt2Cd4

---

EuZn2
Space group Imma (No. 74), 12 atoms in the conventional cell
Cell: a = 4.697 Å, b = 7.610 Å, c = 7.590 Å
Eu ×4 at 0.5000 0.2500 0.4474; neighbours 12 Zn at 3.19–3.46 Å, 6 Eu at 3.81–4.70 Å
Zn ×8 at 0.0000 0.0655 0.6639; neighbours 4 Zn at 2.68–2.81 Å, 6 Eu at 3.19–3.46 Å
Volume 67.8 Å³ per formula unit, formation energy -78 kJ/mol

---

KH3Se2O8
Space group P2_1/c (No. 14), 56 atoms in the conventional cell
Cell: a = 7.800 Å, b = 11.886 Å, c = 8.553 Å, β = 110.91 °
K ×4 at 0.1263 0.2491 0.0450; neighbours 10 O at 2.73–3.39 Å
H ×4 at 0.7678 0.4258 0.4975; neighbours 1 O at 0.99 Å
H ×4 at 0.6394 0.4320 0.7945; neighbours 1 O at 1.03 Å
H ×4 at 0.7319 0.3764 0.1549; neighbours 1 O at 1.01 Å
Se ×4 at 0.9423 0.5009 0.7433; neighbours 4 O at 1.60–1.72 Å
Se ×4 at 0.5612 0.2863 0.9227; neighbours 4 O at 1.59–1.70 Å
O ×4 at 0.0511 0.6194 0.7614; neighbours 1 Se at 1.62 Å, 2 K at 2.93–2.96 Å
O ×4 at 0.0660 0.3893 0.7754; neighbours 1 Se at 1.60 Å, 2 K at 2.73 Å
O ×4 at 0.8076 0.5062 0.8513; neighbours 1 Se at 1.63 Å, 1 K at 3.03 Å
O ×4 at 0.8045 0.5039 0.5350; neighbours 1 H at 0.99 Å, 1 Se at 1.72 Å, 1 K at 3.09 Å
O ×4 at 0.7440 0.2134 0.9532; neighbours 1 Se at 1.61 Å, 1 K at 2.83 Å
O ×4 at 0.3714 0.2218 0.8797; neighbours 1 Se at 1.59 Å, 2 K at 2.77–2.84 Å
O ×4 at 0.5301 0.3777 0.7638; neighbours 1 H at 1.03 Å, 1 Se at 1.69 Å, 1 K at 3.39 Å
O ×4 at 0.5947 0.3676 0.0939; neighbours 1 H at 1.01 Å, 1 Se at 1.70 Å
Volume 185.2 Å³ per formula unit, formation energy -1446 kJ/mol

---

Y2TeO6
Space group P2/c (No. 13), 36 atoms in the conventional cell
Cell: a = 7.590 Å, b = 5.377 Å, c = 11.339 Å, β = 104.05 °
Y ×2 at 0.0000 0.7441 0.7500; neighbours 8 O at 2.27–2.52 Å
Y ×4 at 0.2136 0.1911 0.5776; neighbours 7 O at 2.17–2.52 Å
Y ×2 at 0.5000 0.6874 0.7500; neighbours 8 O at 2.28–2.53 Å
Te ×4 at 0.2733 0.2575 0.8850; neighbours 6 O at 1.87–2.00 Å
O ×4 at 0.0587 0.0576 0.8935; neighbours 1 Te at 1.97 Å, 3 Y at 2.29–2.52 Å
O ×4 at 0.1525 0.5368 0.9315; neighbours 1 Te at 1.90 Å, 2 Y at 2.17–2.38 Å
O ×4 at 0.2065 0.4504 0.7302; neighbours 1 Te at 2.00 Å, 3 Y at 2.23–2.53 Å
O ×4 at 0.2936 0.9817 0.7760; neighbours 1 Te at 1.96 Å, 3 Y at 2.30–2.52 Å
O ×4 at 0.3602 0.8512 0.5482; neighbours 1 Te at 1.90 Å, 2 Y at 2.21–2.44 Å
O ×4 at 0.5067 0.3720 0.8855; neighbours 1 Te at 1.87 Å, 2 Y at 2.28 Å
Volume 112.2 Å³ per formula unit, formation energy -2489 kJ/mol

---

EuAg2Sn
Space group Fm-3m (No. 225), 16 atoms in the conventional cell
Cell: a = 7.079 Å
Eu ×4 at 0.0000 0.0000 0.5000; neighbours 8 Ag at 3.07 Å, 6 Sn at 3.54 Å
Ag ×8 at 0.7500 0.7500 0.7500; neighbours 4 Sn at 3.07 Å, 4 Eu at 3.07 Å, 6 Ag at 3.54 Å
Sn ×4 at 0.0000 0.0000 0.0000; neighbours 8 Ag at 3.07 Å, 6 Eu at 3.54 Å
Volume 88.7 Å³ per formula unit, formation energy -140 kJ/mol
Same arrangement of atoms: Zr2RuCu, CuAu2Zn, Ba2SrNp, Mg2PtAu

---

Fe2OF3
Space group Imma (No. 74), 24 atoms in the conventional cell
Cell: a = 6.111 Å, b = 6.788 Å, c = 6.553 Å
Fe ×4 at 0.7500 0.2500 0.7500; neighbours 2 O at 1.90 Å, 4 F at 2.00–2.08 Å
Fe ×4 at 0.0000 0.2500 0.2137; neighbours 1 O at 1.92 Å, 5 F at 2.08 Å
O ×4 at 0.0000 0.2500 0.9214; neighbours 3 Fe at 1.90–1.92 Å
F ×4 at 0.0000 0.7500 0.4664; neighbours 3 Fe at 2.08 Å
F ×8 at 0.7500 0.5441 0.7500; neighbours 3 Fe at 2.00–2.08 Å
Volume 68.0 Å³ per formula unit, formation energy -1299 kJ/mol